## Crystal structures (computed, ±1.2 kcal/mol per atom)

PrPtGa3
Space group I-4m2 (No. 119), 10 atoms in the conventional cell
Cell: a = 4.148 Å, c = 10.772 Å
Pr ×2 at 0.5000 0.0000 0.7500
Ga ×4 at 0.5000 0.0000 0.3641
Ga ×2 at 0.0000 0.0000 0.5000
Pt ×2 at 0.5000 0.5000 0.5000
Volume 92.7 Å³ per formula unit, formation energy −95 kcal/mol
Same arrangement of atoms: EuCuGa3, NdPtGa3, EuAgGa3, TbNiGa3

AlPO4
Space group C222_1 (No. 20), 24 atoms in the conventional cell
Cell: a = 7.035 Å, b = 7.044 Å, c = 6.926 Å
Al ×4 at 0.1946 0.0000 0.5000
P ×4 at 0.5000 0.1926 0.2500
O ×8 at 0.3318 0.0677 0.3037
O ×8 at 0.5506 0.3148 0.4239
Volume 85.8 Å³ per formula unit, formation energy −416 kcal/mol

Li2CoFe3O8
Space group C2/m (No. 12), 28 atoms in the conventional cell
Cell: a = 10.086 Å, b = 5.722 Å, c = 5.021 Å, β = 108.81 °
Li ×4 at 0.2500 0.7500 0.5000
Fe ×2 at 0.0000 0.5000 0.5000
Fe ×4 at 0.0000 0.7556 0.0000
Co ×2 at 0.0000 0.0000 0.5000
O ×8 at 0.8955 0.7447 0.2863
O ×4 at 0.1094 0.0000 0.2546
O ×4 at 0.1076 0.5000 0.2592
Volume 137.1 Å³ per formula unit, formation energy −511 kcal/mol

SrCo2Si2
Space group I4/mmm (No. 139), 10 atoms in the conventional cell
Cell: a = 3.961 Å, c = 10.425 Å
Sr ×2 at 0.0000 0.0000 0.0000
Co ×4 at 0.0000 0.5000 0.2500
Si ×4 at 0.5000 0.5000 0.1396
Volume 81.8 Å³ per formula unit, formation energy −57 kcal/mol
Same arrangement of atoms: LaFe2P2

PbAl2Se4
Space group Cccm (No. 66), 28 atoms in the conventional cell
Cell: a = 6.184 Å, b = 10.708 Å, c = 10.748 Å
Al ×8 at 0.4986 0.2603 0.5000
Pb ×4 at 0.5000 0.0000 0.7500
Se ×8 at 0.2500 0.2500 0.6703
Se ×8 at 0.2652 0.0803 0.0000
Volume 177.9 Å³ per formula unit, formation energy −148 kcal/mol

Pb3NO6
Space group P1 (No. 1), 40 atoms in the conventional cell
Cell: a = 5.642 Å, b = 8.554 Å, c = 14.628 Å, α = 105.44 °, β = 90.38 °, γ = 90.35 °
Pb ×1 at 0.2810 0.5365 0.1709
Pb ×1 at 0.7711 0.4730 0.8315
Pb ×1 at 0.7802 0.7030 0.3433
Pb ×1 at 0.2574 0.3137 0.6588
Pb ×1 at 0.2421 0.9668 0.3114
Pb ×1 at 0.7232 0.0478 0.6867
Pb ×1 at 0.7653 0.8217 0.1273
Pb ×1 at 0.2597 0.1887 0.8727
Pb ×1 at 0.7726 0.2622 0.2467
Pb ×1 at 0.2450 0.7526 0.7539
Pb ×1 at 0.3154 0.3982 0.3882
Pb ×1 at 0.7795 0.6181 0.6154
N ×1 at 0.2601 0.8037 0.5219
N ×1 at 0.7706 0.2073 0.4768
N ×1 at 0.7100 0.2265 0.0356
N ×1 at 0.2366 0.7183 0.9622
O ×1 at 0.5095 0.7798 0.2394
O ×1 at 0.9959 0.2344 0.7622
O ×1 at 0.4969 0.2842 0.7769
O ×1 at 0.0049 0.7229 0.2211
O ×1 at 0.5566 0.4816 0.2877
O ×1 at 0.0275 0.5324 0.7137
O ×1 at 0.5156 0.5779 0.7189
O ×1 at 0.0456 0.4381 0.2875
O ×1 at 0.4478 0.1751 0.2795
O ×1 at 0.9196 0.8401 0.7235
O ×1 at 0.4269 0.9674 0.7840
O ×1 at 0.9451 0.0449 0.2099
O ×1 at 0.2965 0.7437 0.4352
O ×1 at 0.7675 0.2735 0.5643
O ×1 at 0.8211 0.3296 0.1030
O ×1 at 0.3083 0.5824 0.9181
O ×1 at 0.3096 0.7158 0.5775
O ×1 at 0.8509 0.2909 0.4234
O ×1 at 0.5852 0.1218 0.0557
O ×1 at 0.1543 0.8138 0.9159
O ×1 at 0.1788 0.9403 0.5522
O ×1 at 0.6984 0.0678 0.4436
O ×1 at 0.7303 0.2394 0.9538
O ×1 at 0.2377 0.7640 0.0497
Volume 170.1 Å³ per formula unit, formation energy −186 kcal/mol